## CsLZnTe3 in Cmcm (No. 63): L = Pr, Sm, Gd and Ho (computed, from a machine-learned potential, ±0.03 eV/atom)

compound	a (Å)	b (Å)	c (Å)	volume per formula unit (Å³)	formation energy (eV/atom)
CsPrZnTe3	4.457	16.593	11.868	219.4	-1.314
CsSmZnTe3	4.420	16.602	11.729	215.2	-1.314
CsGdZnTe3	4.388	16.642	11.645	212.6	-1.302
CsHoZnTe3	4.364	16.622	11.536	209.2	-1.322

## Reactions of solids, 0 K

3 Cs2Te + Lu2O3 -> 3 Cs2O + Lu2Te3   12.46 ± 0.4 eV
3 CaF2 + Al2Se3 -> 3 CaSe + 2 AlF3   -1.69 ± 0.4 eV
3 Ag2S + Al2Se3 -> 3 Ag2Se + Al2S3   -1.71 ± 0.4 eV
BeTe + ZnBr2 -> BeBr2 + ZnTe   -0.45 ± 0.15 eV

3 Cs2Te + 2 AlF3 -> 6 CsF + Al2Te3   117 ± 12 kcal/mol
4 LiF + ZrBr4 -> 4 LiBr + ZrF4   −29 ± 2 kcal/mol

3 Cs2Te + Gd2S3 = 3 Cs2S + Gd2Te3
Formation energies (kcal/mol): Cs2Te -84.7; Gd2S3 -276.1; Cs2S -86.3; Gd2Te3 -189.0.
ΔE = 3×(-86.3) + 1×(-189.0) − 3×(-84.7) − 1×(-276.1) ≈ 82 ± 10 kcal/mol

3 CdTe + 2 LaN = Cd3N2 + La2Te3
Formation energies (kcal/mol): CdTe -24.5; LaN -65.1; Cd3N2 54.6; La2Te3 -210.9.
ΔE = 1×(54.6) + 1×(-210.9) − 3×(-24.5) − 2×(-65.1) ≈ 47 ± 8 kcal/mol

4 LiCl + HfBr4 = 4 LiBr + HfCl4
Formation energies (kcal/mol): LiCl -98.0; HfBr4 -169.4; LiBr -82.4; HfCl4 -239.8.
ΔE = 4×(-82.4) + 1×(-239.8) − 4×(-98.0) − 1×(-169.4) ≈ -8 ± 2 kcal/mol